Crystal structures (calculated, machine-learned potential, ±0.07 eV/atom)

### Li3TiB2O6
Space group P2_1/c (No. 14), 48 atoms in the conventional cell
Cell: a = 5.124 Å, b = 8.827 Å, c = 10.938 Å, β = 117.24 °
Li ×4 at 0.5136 0.9773 0.6704
Li ×4 at 0.4505 0.6586 0.6217
Li ×4 at 0.9141 0.9857 0.0933
Ti ×4 at 0.9673 0.3321 0.1234
B ×4 at 0.4554 0.3255 0.6217
B ×4 at 0.9634 0.6674 0.1286
O ×4 at 0.8202 0.3286 0.9130
O ×4 at 0.3074 0.6606 0.4050
O ×4 at 0.7057 0.9498 0.8800
O ×4 at 0.1603 0.0293 0.3662
O ×4 at 0.1349 0.2952 0.3342
O ×4 at 0.6202 0.6838 0.8497
Volume 110.0 Å³ per formula unit, formation energy -2.700 eV/atom

---

### PuMoB4
Space group Pbam (No. 55), 24 atoms in the conventional cell
Cell: a = 5.994 Å, b = 11.594 Å, c = 3.627 Å
Pu ×4 at 0.6258 0.8495 0.5000
B ×4 at 0.7874 0.6866 0.0000
B ×4 at 0.8664 0.5322 0.0000
B ×4 at 0.8852 0.9527 0.0000
B ×4 at 0.9754 0.8068 0.0000
Mo ×4 at 0.6300 0.5851 0.5000
Volume 63.0 Å³ per formula unit, formation energy -0.608 eV/atom

---

### Gd2Co17
Space group P6_3/mmc (No. 194), 38 atoms in the conventional cell
Cell: a = 8.305 Å, c = 8.084 Å
Gd ×2 at 0.0000 0.0000 0.7500
Gd ×2 at 0.3333 0.6667 0.2500
Co ×4 at 0.3333 0.6667 0.8929
Co ×6 at 0.5000 0.5000 0.0000
Co ×12 at 0.3291 0.3762 0.7500
Co ×12 at 0.1665 0.8335 0.0195
Volume 241.4 Å³ per formula unit, formation energy -0.081 eV/atom
Same arrangement of atoms: Tb2Co17, Sm2Co17

---

### Na2CaH6Si10O20
Space group P1 (No. 1), 78 atoms in the conventional cell
Cell: a = 6.427 Å, b = 12.968 Å, c = 13.149 Å, α = 90.25 °, β = 90.54 °, γ = 90.45 °
Na: neighbours 2 to 3 H at 2.07–2.33 Å, 3 to 4 O at 2.53–2.97 Å
Ca: neighbours 2 H at 2.10–2.14 Å, 4 O at 2.35–2.83 Å
Si: neighbours 4 O at 1.59–1.82 Å, 0 to 1 H at 1.51 Å
H: neighbours 0 to 2 Na at 2.07–2.33 Å, 0 to 1 Si at 1.51 Å, 0 to 1 Ca at 2.10–2.14 Å
O: neighbours 2 Si at 1.59–1.82 Å, 0 to 1 Ca at 2.35–2.83 Å, 0 to 2 Na at 2.53–2.97 Å
Volume 547.9 Å³ per formula unit, formation energy -2.422 eV/atom

---

### Ho4CoB13
Space group P4/mnc (No. 128), 36 atoms in the conventional cell
Cell: a = 7.265 Å, c = 6.832 Å
Ho ×8 at 0.6845 0.1808 0.5000
Co ×2 at 0.5000 0.5000 0.5000
B ×2 at 0.5000 0.5000 0.0000
B ×8 at 0.9097 0.4097 0.2500
B ×16 at 0.5392 0.6705 0.2463
Volume 180.3 Å³ per formula unit, formation energy -0.543 eV/atom
Same arrangement of atoms: Gd4NiB13, Lu4NiB13, Ho4NiB13, Lu4CoB13

---

### K2Si4O9
Space group P6_3/m (No. 176), 30 atoms in the conventional cell
Cell: a = 6.580 Å, c = 9.494 Å
K ×4 at 0.3333 0.6667 0.4428
Si ×6 at 0.6351 0.7651 0.7500
Si ×2 at 0.0000 0.0000 0.5000
O ×12 at 0.2313 0.2114 0.3940
O ×6 at 0.4898 0.0728 0.2500
Volume 178.0 Å³ per formula unit, formation energy -3.009 eV/atom

---

### CuPb2CrPO9
Space group P2_1/m (No. 11), 28 atoms in the conventional cell
Cell: a = 8.207 Å, b = 5.718 Å, c = 8.414 Å, β = 110.34 °
Cr ×2 at 0.9524 0.7500 0.1872
Cu ×2 at 0.5000 0.5000 0.0000
P ×2 at 0.5150 0.7500 0.3268
Pb ×2 at 0.7850 0.7500 0.7374
Pb ×2 at 0.7760 0.2500 0.3726
O ×4 at 0.4885 0.5238 0.2159
O ×2 at 0.7055 0.7500 0.4461
O ×2 at 0.3856 0.7500 0.4169
O ×4 at 0.0062 0.5097 0.3116
O ×2 at 0.7452 0.7500 0.0765
O ×2 at 0.0582 0.7500 0.0576
O ×2 at 0.6439 0.2500 0.0718
Volume 185.1 Å³ per formula unit, formation energy -1.617 eV/atom

---

### Li2TcO3
Space group C2/c (No. 15), 48 atoms in the conventional cell
Cell: a = 5.119 Å, b = 8.347 Å, c = 9.906 Å, β = 99.71 °
Li ×8 at 0.2252 0.4171 0.9946
Li ×4 at 0.0000 0.5835 0.7500
Li ×4 at 0.7500 0.7500 0.5000
Tc ×4 at 0.0000 0.2295 0.7500
Tc ×4 at 0.0000 0.9354 0.7500
O ×8 at 0.3745 0.4169 0.3812
O ×8 at 0.1363 0.4103 0.6371
O ×8 at 0.8617 0.7556 0.8624
Volume 52.2 Å³ per formula unit, formation energy -1.963 eV/atom